Crystal structures (calculated, machine-learned potential, ±0.7 kcal/mol per atom)

### Li4Ni3Ti2Sn3O16
Space group Cm (No. 8), 56 atoms in the conventional cell
Cell: a = 10.207 Å, b = 6.007 Å, c = 9.481 Å, β = 91.90 °
Li ×2 at 0.6798 0.0000 0.1085; neighbours 4 O at 1.95–2.00 Å
Li ×2 at 0.9790 0.0000 0.0100; neighbours 4 O at 1.76–2.13 Å
Li ×2 at 0.9857 0.0000 0.5012; neighbours 4 O at 1.76–1.99 Å
Li ×2 at 0.3332 0.0000 0.5991; neighbours 4 O at 1.90–2.02 Å
Ti ×2 at 0.6743 0.0000 0.5069; neighbours 6 O at 1.78–2.22 Å
Ti ×2 at 0.3563 0.0000 0.0137; neighbours 6 O at 1.85–2.15 Å
Ni ×2 at 0.8298 0.0000 0.7823; neighbours 6 O at 1.96–2.13 Å
Ni ×4 at 0.4174 0.2417 0.2851; neighbours 6 O at 1.89–2.20 Å
Sn ×4 at 0.5866 0.2467 0.7872; neighbours 6 O at 2.00–2.09 Å
Sn ×2 at 0.1684 0.0000 0.2858; neighbours 6 O at 2.03–2.09 Å
O ×4 at 0.5749 0.2539 0.4014; neighbours 1 Ni at 1.92 Å, 1 Li at 1.99 Å, 1 Ti at 2.07 Å, 1 Sn at 2.09 Å
O ×2 at 0.5129 0.0000 0.6582; neighbours 1 Li at 1.90 Å, 2 Sn at 2.05 Å, 1 Ti at 2.22 Å
O ×2 at 0.6720 0.0000 0.9024; neighbours 1 Li at 1.95 Å, 1 Ni at 2.00 Å, 2 Sn at 2.02 Å
O ×2 at 0.9971 0.0000 0.6868; neighbours 1 Li at 1.76 Å, 1 Ni at 1.96 Å, 2 Sn at 2.00 Å
O ×2 at 0.9850 0.0000 0.1960; neighbours 1 Li at 1.76 Å, 2 Ni at 1.91 Å, 1 Sn at 2.03 Å
O ×4 at 0.7355 0.2251 0.6476; neighbours 1 Ti at 1.99 Å, 1 Li at 1.99 Å, 1 Sn at 2.05 Å, 1 Ni at 2.07 Å
O ×2 at 0.1648 0.0000 0.9141; neighbours 2 Sn at 2.08 Å, 1 Li at 2.13 Å, 1 Ti at 2.14 Å
O ×2 at 0.8189 0.0000 0.4078; neighbours 1 Ti at 1.78 Å, 1 Li at 1.89 Å, 2 Ni at 2.20 Å
O ×4 at 0.2689 0.2215 0.1613; neighbours 1 Ni at 1.89 Å, 1 Li at 1.96 Å, 1 Sn at 2.07 Å, 1 Ti at 2.15 Å
O ×2 at 0.3480 0.0000 0.3875; neighbours 2 Ni at 1.90 Å, 1 Li at 2.02 Å, 1 Sn at 2.04 Å
O ×4 at 0.4183 0.2430 0.9078; neighbours 1 Ti at 1.89 Å, 1 Li at 1.91 Å, 1 Sn at 2.09 Å, 1 Ni at 2.13 Å
O ×2 at 0.4893 0.0000 0.1510; neighbours 1 Ti at 1.85 Å, 1 Li at 2.00 Å, 2 Ni at 2.08 Å
Volume 290.5 Å³ per formula unit, formation energy -1354 kcal/mol

---

### Li4Ni3Sn3V2O16
Space group Cm (No. 8), 56 atoms in the conventional cell
Cell: a = 10.435 Å, b = 5.963 Å, c = 9.439 Å, β = 90.17 °
Li ×2 at 0.3103 0.0000 0.9031; neighbours 4 O at 1.88–2.12 Å
Li ×2 at 0.0182 0.0000 0.9824; neighbours 4 O at 1.77–2.03 Å
Li ×2 at 0.0062 0.0000 0.4996; neighbours 4 O at 1.75–2.05 Å
Li ×2 at 0.1697 0.5000 0.4033; neighbours 4 O at 1.90–2.03 Å
V ×2 at 0.3243 0.0000 0.5015; neighbours 6 O at 1.70–2.29 Å
V ×2 at 0.1358 0.5000 0.9748; neighbours 6 O at 1.71–2.50 Å
Ni ×2 at 0.1777 0.0000 0.2164; neighbours 6 O at 1.96–2.19 Å
Ni ×4 at 0.0804 0.7410 0.7102; neighbours 6 O at 1.94–2.21 Å
Sn ×4 at 0.4183 0.2475 0.2162; neighbours 6 O at 2.02–2.18 Å
Sn ×2 at 0.3231 0.5000 0.7173; neighbours 6 O at 1.97–2.18 Å
O ×4 at 0.4083 0.2367 0.5878; neighbours 1 V at 1.85 Å, 1 Li at 2.05 Å, 1 Ni at 2.13 Å, 1 Sn at 2.18 Å
O ×2 at 0.4904 0.0000 0.3429; neighbours 1 Li at 1.95 Å, 2 Sn at 2.04 Å, 1 V at 2.29 Å
O ×2 at 0.3374 0.0000 0.1002; neighbours 1 Li at 1.88 Å, 1 Ni at 2.00 Å, 2 Sn at 2.02 Å
O ×2 at 0.0117 0.0000 0.3138; neighbours 1 Li at 1.75 Å, 1 Ni at 1.96 Å, 2 Sn at 2.02 Å
O ×2 at 0.4982 0.5000 0.7960; neighbours 1 Li at 1.77 Å, 2 Ni at 1.94 Å, 1 Sn at 1.97 Å
O ×4 at 0.2674 0.2170 0.3523; neighbours 1 V at 2.00 Å, 1 Li at 2.03 Å, 1 Sn at 2.04 Å, 1 Ni at 2.05 Å
O ×2 at 0.3511 0.5000 0.0922; neighbours 2 Sn at 2.03 Å, 1 Li at 2.03 Å, 1 V at 2.50 Å
O ×2 at 0.1814 0.0000 0.5865; neighbours 1 V at 1.70 Å, 1 Li at 2.00 Å, 2 Ni at 2.21 Å
O ×4 at 0.2306 0.7158 0.8526; neighbours 1 Li at 1.95 Å, 1 V at 1.99 Å, 1 Sn at 2.06 Å, 1 Ni at 2.07 Å
O ×2 at 0.1622 0.5000 0.6046; neighbours 1 Li at 1.90 Å, 2 Ni at 1.95 Å, 1 Sn at 1.99 Å
O ×4 at 0.0914 0.7337 0.0879; neighbours 1 V at 1.82 Å, 1 Li at 2.02 Å, 1 Sn at 2.18 Å, 1 Ni at 2.19 Å
O ×2 at 0.0094 0.5000 0.8595; neighbours 1 V at 1.71 Å, 1 Li at 2.12 Å, 2 Ni at 2.15 Å
Volume 293.7 Å³ per formula unit, formation energy -1263 kcal/mol

---

### Li4SrNiO4
Space group Pbca (No. 61), 80 atoms in the conventional cell
Cell: a = 5.116 Å, b = 17.698 Å, c = 9.474 Å
Sr ×8 at 0.2361 0.4827 0.3770; neighbours 6 O at 2.42–2.71 Å
Li ×8 at 0.6995 0.5918 0.3512; neighbours 4 O at 1.89–2.10 Å
Li ×8 at 0.6155 0.7151 0.4538; neighbours 4 O at 1.94–2.27 Å
Li ×8 at 0.0170 0.6804 0.3279; neighbours 4 O at 1.94–2.08 Å
Li ×8 at 0.2466 0.8073 0.3151; neighbours 3 O at 1.90–1.95 Å
Ni ×8 at 0.7438 0.8710 0.4541; neighbours 4 O at 1.94–2.03 Å
O ×8 at 0.3641 0.8607 0.4835; neighbours 4 Li at 1.94–2.08 Å, 1 Ni at 1.97 Å, 1 Sr at 2.44 Å
O ×8 at 0.7662 0.9773 0.3784; neighbours 1 Ni at 2.02 Å, 1 Li at 2.05 Å, 4 Sr at 2.42–2.57 Å
O ×8 at 0.8931 0.7824 0.3635; neighbours 5 Li at 1.90–2.07 Å, 1 Ni at 1.94 Å
O ×8 at 0.3562 0.6308 0.3408; neighbours 5 Li at 1.89–2.27 Å, 1 Ni at 2.03 Å, 1 Sr at 2.71 Å
Volume 107.2 Å³ per formula unit, formation energy -461 kcal/mol

---

### Li2Ni3TeO8
Space group C2/m (No. 12), 28 atoms in the conventional cell
Cell: a = 10.097 Å, b = 5.784 Å, c = 5.979 Å, β = 125.42 °
Li ×4 at 0.8721 0.0000 0.5961; neighbours 4 O at 1.95–1.99 Å
Ni ×4 at 0.7500 0.7500 0.0000; neighbours 6 O at 1.86–2.10 Å
Ni ×2 at 0.0000 0.5000 0.0000; neighbours 6 O at 2.01–2.07 Å
Te ×2 at 0.0000 0.5000 0.5000; neighbours 6 O at 1.91–1.93 Å
O ×4 at 0.7416 0.0000 0.1880; neighbours 3 Ni at 1.86–2.01 Å, 1 Li at 1.99 Å
O ×8 at 0.0137 0.2707 0.7477; neighbours 1 Te at 1.93 Å, 2 Ni at 1.95–2.07 Å, 1 Li at 1.95 Å
O ×4 at 0.2327 0.5000 0.7297; neighbours 1 Te at 1.91 Å, 1 Li at 1.98 Å, 2 Ni at 2.10 Å
Volume 142.3 Å³ per formula unit, formation energy -471 kcal/mol

---

### Li2Ni3TeO8
Space group C2/m (No. 12), 28 atoms in the conventional cell
Cell: a = 9.907 Å, b = 5.924 Å, c = 6.085 Å, β = 126.97 °
Li ×2 at 0.5000 0.0000 0.0000; neighbours 6 O at 2.05–2.31 Å
Li ×2 at 0.5000 0.5000 0.0000; neighbours 6 O at 2.02–2.18 Å
Ni ×2 at 0.5000 0.0000 0.5000; neighbours 6 O at 2.02–2.09 Å
Ni ×4 at 0.7500 0.2500 0.0000; neighbours 6 O at 1.87–2.08 Å
Te ×2 at 0.0000 0.0000 0.5000; neighbours 6 O at 1.91–1.94 Å
O ×4 at 0.7506 0.5000 0.1875; neighbours 3 Ni at 1.87–2.02 Å, 1 Li at 2.02 Å
O ×8 at 0.9922 0.7663 0.2685; neighbours 2 Ni at 1.93–2.09 Å, 1 Te at 1.94 Å, 2 Li at 2.18–2.31 Å
O ×4 at 0.7415 0.5000 0.7523; neighbours 1 Te at 1.91 Å, 1 Li at 2.05 Å, 2 Ni at 2.08 Å
Volume 142.7 Å³ per formula unit, formation energy -444 kcal/mol

---

### Li4Ni3TeO8
Space group R-3m (No. 166), 48 atoms in the conventional cell
Cell: a = 5.948 Å, c = 14.310 Å
Li ×3 at 0.6667 0.3333 0.8333; neighbours 6 O at 2.25 Å
Li ×9 at 0.8333 0.6667 0.1667; neighbours 6 O at 2.09–2.16 Å
Ni ×9 at 0.8333 0.6667 0.6667; neighbours 6 O at 2.02–2.10 Å
Te ×3 at 0.3333 0.6667 0.6667; neighbours 6 O at 1.93 Å
O ×6 at 0.6667 0.3333 0.0747; neighbours 3 Ni at 2.02 Å, 3 Li at 2.16 Å
O ×18 at 0.4868 0.9736 0.7436; neighbours 1 Te at 1.93 Å, 3 Li at 2.09–2.25 Å, 2 Ni at 2.10 Å
Volume 146.1 Å³ per formula unit, formation energy -616 kcal/mol

---

### Li2Ni3TeO8
Space group C2/c (No. 15), 56 atoms in the conventional cell
Cell: a = 10.021 Å, b = 5.818 Å, c = 10.343 Å, β = 109.43 °
Li ×8 at 0.6857 0.2575 0.7981; neighbours 4 O at 1.95–2.00 Å
Ni ×4 at 0.2500 0.2500 0.0000; neighbours 6 O at 1.86–2.06 Å
Ni ×4 at 0.5000 0.0000 0.5000; neighbours 6 O at 1.87–2.07 Å
Ni ×4 at 0.0000 0.0000 0.0000; neighbours 6 O at 2.00–2.09 Å
Te ×4 at 0.5000 0.2377 0.2500; neighbours 6 O at 1.92 Å
O ×8 at 0.6204 0.2354 0.5937; neighbours 3 Ni at 1.86–2.00 Å, 1 Li at 2.00 Å
O ×8 at 0.6187 0.4658 0.3688; neighbours 1 Te at 1.93 Å, 1 Li at 1.98 Å, 2 Ni at 1.99–2.09 Å
O ×8 at 0.6191 0.9868 0.8702; neighbours 1 Te at 1.92 Å, 1 Li at 1.95 Å, 2 Ni at 2.06 Å
O ×8 at 0.3917 0.2354 0.3734; neighbours 1 Te at 1.93 Å, 1 Li at 1.95 Å, 2 Ni at 1.96–2.08 Å
Volume 142.2 Å³ per formula unit, formation energy -471 kcal/mol

---

### Li4Ni3Ti3Te2O16
Space group Cm (No. 8), 56 atoms in the conventional cell
Cell: a = 10.120 Å, b = 5.904 Å, c = 9.941 Å, β = 90.76 °
Li ×2 at 0.1628 0.5000 0.0904; neighbours 4 O at 1.91–1.99 Å
Li ×2 at 0.4950 0.5000 0.0163; neighbours 4 O at 1.77–2.04 Å
Li ×2 at 0.5020 0.5000 0.5103; neighbours 4 O at 1.94–2.16 Å
Li ×2 at 0.8322 0.5000 0.6011; neighbours 4 O at 1.95–2.11 Å
Ti ×2 at 0.6745 0.5000 0.2732; neighbours 6 O at 1.86–2.04 Å
Ti ×4 at 0.0922 0.2604 0.7828; neighbours 6 O at 1.78–2.25 Å, 1 Ti at 2.83 Å
Ni ×2 at 0.3269 0.5000 0.7990; neighbours 6 O at 2.00–2.10 Å
Ni ×4 at 0.9149 0.2579 0.2775; neighbours 6 O at 1.97–2.10 Å
Te ×2 at 0.1746 0.5000 0.4847; neighbours 3 O at 1.90–1.94 Å
Te ×2 at 0.8372 0.5000 0.0136; neighbours 6 O at 1.91–1.99 Å
O ×2 at 0.0091 0.5000 0.6856; neighbours 2 Ti at 1.90 Å, 1 Li at 1.97 Å
O ×2 at 0.1555 0.5000 0.8988; neighbours 1 Li at 1.91 Å, 2 Ti at 1.93 Å, 1 Ni at 2.01 Å
O ×2 at 0.5006 0.5000 0.7053; neighbours 1 Li at 1.94 Å, 2 Ti at 1.95 Å, 1 Ni at 2.00 Å
O ×2 at 0.5067 0.5000 0.1944; neighbours 1 Li at 1.77 Å, 1 Ti at 1.86 Å, 2 Ni at 1.97 Å
O ×2 at 0.6684 0.5000 0.9149; neighbours 1 Te at 1.96 Å, 1 Li at 2.04 Å, 2 Ti at 2.16 Å
O ×2 at 0.3408 0.5000 0.3990; neighbours 1 Te at 1.90 Å, 1 Li at 1.96 Å, 2 Ni at 2.09 Å
O ×2 at 0.8224 0.5000 0.3893; neighbours 1 Ti at 1.88 Å, 2 Ni at 2.05 Å, 1 Li at 2.11 Å
O ×2 at 0.9793 0.5000 0.1440; neighbours 1 Te at 1.92 Å, 1 Li at 1.94 Å, 2 Ni at 2.06 Å
O ×4 at 0.0935 0.2519 0.3852; neighbours 1 Te at 1.94 Å, 1 Ti at 2.04 Å, 1 Ni at 2.09 Å, 1 Li at 2.16 Å
O ×4 at 0.2359 0.2500 0.6819; neighbours 1 Ti at 1.78 Å, 1 Li at 1.95 Å, 1 Ni at 2.09 Å
O ×4 at 0.7552 0.2853 0.1418; neighbours 1 Te at 1.99 Å, 1 Li at 1.99 Å, 1 Ti at 2.00 Å, 1 Ni at 2.10 Å
O ×4 at 0.9143 0.2554 0.9169; neighbours 1 Te at 1.91 Å, 1 Li at 1.97 Å, 1 Ni at 2.10 Å, 1 Ti at 2.25 Å
Volume 296.9 Å³ per formula unit, formation energy -1380 kcal/mol

* * *

Crystal structure

### Li2Ni2TiO5
Space group C2 (No. 5), 40 atoms in the conventional cell
Cell: a = 5.013 Å, b = 14.510 Å, c = 5.038 Å, β = 109.52 °
Li ×2 at 0.0000 0.2002 0.5000; neighbours 6 O at 2.02–2.19 Å
Li ×2 at 0.0000 0.3005 0.0000; neighbours 6 O at 2.04–2.08 Å
Li ×2 at 0.5000 0.2996 0.5000; neighbours 6 O at 2.06 Å
Li ×2 at 0.0000 0.4952 0.0000; neighbours 6 O at 2.00–2.14 Å
Ti ×2 at 0.0000 0.3930 0.5000; neighbours 6 O at 1.93–2.07 Å
Ti ×2 at 0.5000 0.1965 0.0000; neighbours 6 O at 1.91–2.11 Å
Ni ×2 at 0.0000 0.1008 0.0000; neighbours 6 O at 2.03–2.12 Å
Ni ×2 at 0.0000 0.0010 0.5000; neighbours 6 O at 2.03–2.13 Å
Ni ×2 at 0.5000 0.1020 0.5000; neighbours 6 O at 2.03–2.08 Å
Ni ×2 at 0.5000 0.3997 0.0000; neighbours 6 O at 2.03–2.18 Å
O ×4 at 0.2478 0.3019 0.7497; neighbours 2 Ti at 1.96–2.11 Å, 1 Ni at 2.03 Å, 3 Li at 2.04–2.06 Å
O ×4 at 0.7436 0.1063 0.2426; neighbours 1 Ti at 1.92 Å, 2 Li at 2.02–2.14 Å, 3 Ni at 2.05–2.13 Å
O ×4 at 0.7337 0.1989 0.7673; neighbours 1 Ti at 1.91 Å, 2 Ni at 2.03 Å, 3 Li at 2.07–2.19 Å
O ×4 at 0.2371 0.4016 0.2678; neighbours 1 Ti at 1.93 Å, 3 Li at 2.00–2.08 Å, 2 Ni at 2.04–2.18 Å
O ×4 at 0.2467 0.4969 0.7415; neighbours 4 Ni at 2.03–2.12 Å, 1 Ti at 2.07 Å, 1 Li at 2.07 Å
Volume 86.3 Å³ per formula unit, formation energy -508 kcal/mol